Lowest-energy products of mixtures of solids, 0 K (calculated)

RuF3 + Sc -> Ru + ScF3   -1016 ± 10 kJ/mol
SrBr2 + HfBr4: no products of lower energy found
CaF2 + U: no products of lower energy found
2 PCl5 + 5 Ca -> 2 P + 5 CaCl2   -3130 ± 30 kJ/mol
Pm2Se3 + Rh: no products of lower energy found
3 ReCl4 + 4 Tm -> 3 Re + 4 TmCl3   -2988 ± 40 kJ/mol
2 Rh2Se3 + 3 Zr -> 4 Rh + 3 ZrSe2   -833 ± 50 kJ/mol
3 TiF4 + Ga -> GaF3 + 3 TiF3   -276 ± 30 kJ/mol
5 SiSe2 + 6 Np -> 5 Si + 2 Np3Se5   -1938 ± 80 kJ/mol
3 Hg2Cl2 + 2 Ce -> 6 Hg + 2 CeCl3   -1328 ± 30 kJ/mol


2 TlI3 + 3 Sr ⟶ 2 Tl + 3 SrI2   -14.97 ± 0.2 eV
ZnBr2 + SnBr4: no products of lower energy found


Ho2O3 + Nb: no products of lower energy found

SrO + Ta: no products of lower energy found


3 PdS2 + 2 Ir → Ir2S3 + 3 PdS   -190 ± 40 kJ/mol
SbF5 + IrF4: no products of lower energy found
PBr5 + NiBr2: no products of lower energy found
ZnO + Ru: no products of lower energy found
ErCl3 + SnCl2: no products of lower energy found
3 WS2 + 4 Dy → 3 W + 2 Dy2S3   -1535 ± 40 kJ/mol